Mixtures of solids and their lowest-energy products at 0 K (computed)

Gd2O3 + SrO: no products of lower energy found

GeBr4 + CoBr2: no products of lower energy found

ZnCl2 + CCl4: no products of lower energy found

YF3 + Ce: no products of lower energy found

La2S3 + Sn: no products of lower energy found

RuF4 + MgF2: no products of lower energy found

CaCl2 + Ru: no products of lower energy found

ZnO + Be → Zn + BeO
Formation energies (kJ/mol): ZnO -352.33; Be 0.00; Zn 0.00; BeO -610.76.
ΔE = 1×(0.00) + 1×(-610.76) − 1×(-352.33) − 1×(0.00) ≈ -258 ± 6 kJ/mol

Relaxed crystal structures (±0.05 eV per atom)

### GdPd3
Space group Pm-3m (No. 221), 4 atoms in the conventional cell
Cell: a = 4.077 Å
Gd ×1 at 0.0000 0.0000 0.0000
Pd ×3 at 0.0000 0.5000 0.5000
Volume 67.8 Å³ per formula unit, formation energy -3.58 eV per formula unit

---

### LiV4O5F7
Space group P1 (No. 1), 17 atoms in the conventional cell
Cell: a = 4.964 Å, b = 5.213 Å, c = 8.775 Å, α = 73.24 °, β = 89.78 °, γ = 63.47 °
Li ×1 at 0.3228 0.3780 0.0936
V ×1 at 0.0005 0.0013 0.9921
V ×1 at 0.4773 0.9795 0.5075
V ×1 at 0.2363 0.4621 0.7439
V ×1 at 0.7934 0.4895 0.2534
O ×1 at 0.1615 0.2570 0.3163
O ×1 at 0.1713 0.2455 0.9416
O ×1 at 0.2574 0.2596 0.6287
O ×1 at 0.3225 0.7615 0.5747
O ×1 at 0.8467 0.7577 0.0774
F ×1 at 0.2452 0.7311 0.8771
F ×1 at 0.3428 0.7287 0.1755
F ×1 at 0.6592 0.2614 0.4263
F ×1 at 0.6731 0.2548 0.8163
F ×1 at 0.7424 0.2607 0.1231
F ×1 at 0.7350 0.7614 0.3740
F ×1 at 0.8140 0.7615 0.6824
Volume 192.4 Å³ per formula unit, formation energy -47.40 eV per formula unit

---

### Ni2Al
Space group P-3m1 (No. 164), 6 atoms in the conventional cell
Cell: a = 4.000 Å, c = 4.937 Å
Al ×2 at 0.3333 0.6667 0.1916
Ni ×2 at 0.3333 0.6667 0.6870
Ni ×1 at 0.0000 0.0000 0.5000
Ni ×1 at 0.0000 0.0000 0.0000
Volume 34.2 Å³ per formula unit, formation energy -1.50 eV per formula unit